## Relaxed crystal structure (computed, from a machine-learned potential, ±0.05 eV per atom)

CuH6N2Cl2
Space group Cmcm (No. 63), 44 atoms in the conventional cell
Cell: a = 7.630 Å, b = 10.719 Å, c = 5.715 Å
Cu ×4 at 0.5000 0.3890 0.2500
H ×16 at 0.6900 0.1527 0.8935
H ×8 at 0.6955 0.0206 0.7500
N ×8 at 0.7417 0.1097 0.7500
Cl ×4 at 0.5000 0.3908 0.7500
Cl ×4 at 0.5000 0.1681 0.2500
Volume 116.9 Å³ per formula unit, formation energy -6.10 eV per formula unit

## Relaxed crystal structures (±1.2 kcal/mol per atom)

### CuH5N2Cl3
Space group Pnma (No. 62), 44 atoms in the conventional cell
Cell: a = 14.378 Å, b = 5.651 Å, c = 6.870 Å
Cu ×4 at 0.9550 0.2500 0.3501; neighbours 1 N at 2.06 Å, 5 Cl at 2.28–2.83 Å
H ×8 at 0.0724 0.1035 0.0928; neighbours 1 N at 1.03 Å
H ×8 at 0.1682 0.3988 0.3611; neighbours 1 N at 1.03 Å
H ×4 at 0.2164 0.2500 0.1741; neighbours 1 N at 1.04 Å
N ×4 at 0.0732 0.2500 0.1812; neighbours 2 H at 1.03 Å, 1 N at 1.44 Å, 1 Cu at 2.06 Å
N ×4 at 0.1626 0.2500 0.2749; neighbours 3 H at 1.03 Å, 1 N at 1.44 Å
Cl ×4 at 0.0398 0.2500 0.6327; neighbours 3 Cu at 2.29–2.83 Å
Cl ×4 at 0.8769 0.2500 0.0606; neighbours 1 Cu at 2.28 Å
Cl ×4 at 0.8202 0.2500 0.5299; neighbours 1 Cu at 2.30 Å
Volume 139.6 Å³ per formula unit, formation energy -126 kcal/mol

### CuH12N2Cl4O2
Space group P4_2/mnm (No. 136), 42 atoms in the conventional cell
Cell: a = 7.464 Å, c = 7.861 Å
Cu ×2 at 0.5000 0.5000 0.5000; neighbours 2 O at 1.94 Å, 4 Cl at 2.29–2.91 Å
H ×8 at 0.4247 0.5753 0.1801; neighbours 1 O at 0.98 Å
H ×16 at 0.0836 0.5749 0.3250; neighbours 1 N at 1.02 Å
N ×4 at 0.0000 0.5000 0.2500; neighbours 4 H at 1.02 Å
Cl ×4 at 0.2832 0.7168 0.5000; neighbours 1 Cu at 2.29 Å
Cl ×4 at 0.2757 0.7243 0.0000; neighbours 1 Cu at 2.91 Å
O ×4 at 0.5000 0.5000 0.2530; neighbours 2 H at 0.98 Å, 1 Cu at 1.94 Å
Volume 219.0 Å³ per formula unit, formation energy -389 kcal/mol

### Na3CuHPClO5
Space group Pnma (No. 62), 48 atoms in the conventional cell
Cell: a = 10.969 Å, b = 6.750 Å, c = 8.427 Å
Na ×8 at 0.7452 0.4578 0.5906; neighbours 4 O at 2.37–2.59 Å, 2 Cl at 2.74 Å
Na ×4 at 0.9853 0.7500 0.2822; neighbours 4 O at 2.24–2.33 Å, 2 Cl at 2.86–2.99 Å
Cu ×4 at 0.0000 0.5000 0.0000; neighbours 4 O at 1.91–2.06 Å
P ×4 at 0.0378 0.7500 0.6815; neighbours 4 O at 1.52–1.63 Å
H ×4 at 0.8731 0.7500 0.5366; neighbours 1 O at 0.97 Å
Cl ×4 at 0.2203 0.7500 0.1344; neighbours 6 Na at 2.74–2.99 Å
O ×4 at 0.0787 0.2500 0.9758; neighbours 2 Cu at 1.91 Å, 3 Na at 2.28–2.37 Å
O ×8 at 0.0649 0.5639 0.7762; neighbours 1 P at 1.52 Å, 1 Cu at 2.06 Å, 2 Na at 2.24–2.38 Å
O ×4 at 0.8909 0.7500 0.6490; neighbours 1 H at 0.97 Å, 1 P at 1.63 Å, 2 Na at 2.59 Å
O ×4 at 0.0961 0.7500 0.5182; neighbours 1 P at 1.52 Å, 3 Na at 2.33–2.42 Å
Volume 156.0 Å³ per formula unit, formation energy -521 kcal/mol

### CuH10Cl3O18
Space group P1 (No. 1), 96 atoms in the conventional cell
Cell: a = 9.830 Å, b = 9.848 Å, c = 12.723 Å, α = 89.94 °, β = 89.94 °, γ = 60.09 °
Cu: neighbours 5 O at 1.94–2.14 Å
H: neighbours 1 O at 0.97 Å
Cl: neighbours 4 O at 1.41–1.48 Å
O: neighbours 0 to 1 Cl at 1.41–1.48 Å, 0 to 2 H at 0.97 Å, 0 to 1 Cu at 1.94–2.14 Å
Volume 355.9 Å³ per formula unit, formation energy -311 kcal/mol

### CuH16Cl2O16
Space group P2_1/c (No. 14), 70 atoms in the conventional cell
Cell: a = 7.272 Å, b = 13.073 Å, c = 8.674 Å, β = 116.51 °
Cu ×2 at 0.5000 0.5000 0.0000; neighbours 6 O at 1.96–2.29 Å
H ×4 at 0.2075 0.5524 0.0632; neighbours 1 O at 0.97 Å
H ×4 at 0.2159 0.6400 0.9468; neighbours 1 O at 0.97 Å
H ×4 at 0.5281 0.3802 0.2407; neighbours 1 O at 0.97 Å
H ×4 at 0.3647 0.3307 0.0677; neighbours 1 O at 0.98 Å
H ×4 at 0.7319 0.6223 0.3411; neighbours 1 O at 0.97 Å
H ×4 at 0.8596 0.5608 0.2711; neighbours 1 O at 0.96 Å
H ×4 at 0.3400 0.1811 0.9448; neighbours 1 O at 0.97 Å
H ×4 at 0.1215 0.2272 0.8641; neighbours 1 O at 0.97 Å
Cl ×4 at 0.2438 0.8406 0.8463; neighbours 4 O at 1.43–1.45 Å
O ×4 at 0.1017 0.7680 0.8615; neighbours 1 Cl at 1.45 Å
O ×4 at 0.1295 0.9292 0.7537; neighbours 1 Cl at 1.44 Å
O ×4 at 0.3937 0.8704 0.0159; neighbours 1 Cl at 1.44 Å
O ×4 at 0.3443 0.7946 0.7550; neighbours 1 Cl at 1.43 Å
O ×4 at 0.2389 0.5671 0.9680; neighbours 2 H at 0.97 Å, 1 Cu at 2.00 Å
O ×4 at 0.4263 0.3956 0.1249; neighbours 2 H at 0.97–0.98 Å, 1 Cu at 1.96 Å
O ×4 at 0.7224 0.5693 0.2599; neighbours 2 H at 0.96 Å, 1 Cu at 2.29 Å
O ×4 at 0.2427 0.2175 0.9724; neighbours 2 H at 0.97 Å
Volume 368.9 Å³ per formula unit, formation energy -649 kcal/mol

### CuH4Cl2O2
Space group Pmna (No. 53), 18 atoms in the conventional cell
Cell: a = 8.022 Å, b = 3.737 Å, c = 7.309 Å
Cu ×2 at 0.0000 0.5000 0.5000; neighbours 2 O at 1.93 Å, 4 Cl at 2.28–2.91 Å
H ×8 at 0.1891 0.6353 0.0835; neighbours 1 O at 0.97 Å
Cl ×4 at 0.0000 0.1178 0.7431; neighbours 2 Cu at 2.28–2.91 Å
O ×4 at 0.2593 0.5000 0.0000; neighbours 2 H at 0.97 Å, 1 Cu at 1.93 Å
Volume 109.6 Å³ per formula unit, formation energy -208 kcal/mol